Relaxed crystal structures (calculated, ±0.03 eV per atom)

AlV2O4
Space group R-3m (No. 166), 84 atoms in the conventional cell
Cell: a = 5.813 Å, c = 28.486 Å
Al ×6 at 0.0000 0.0000 0.6878
Al ×6 at 0.3333 0.6667 0.8536
V ×18 at 0.8318 0.6637 0.9165
V ×3 at 0.6667 0.3333 0.8333
V ×3 at 0.3333 0.6667 0.6667
O ×18 at 0.5001 0.0002 0.6247
O ×18 at 0.8340 0.6680 0.7919
O ×6 at 0.6667 0.3333 0.7076
O ×6 at 0.0000 0.0000 0.8751
Volume 69.5 Å³ per formula unit, formation energy -19.54 eV per formula unit

Ag2Zn3Si4O14
Space group C2/c (No. 15), 92 atoms in the conventional cell
Cell: a = 17.394 Å, b = 7.621 Å, c = 10.070 Å, β = 124.36 °
Zn ×8 at 0.6668 0.3842 0.8706
Zn ×4 at 0.5000 0.8841 0.2500
Si ×8 at 0.3106 0.2678 0.2961
Si ×8 at 0.8811 0.6016 0.8911
Ag ×4 at 0.5000 0.2710 0.2500
Ag ×4 at 0.0000 0.0000 0.0000
O ×8 at 0.5768 0.2227 0.6873
O ×8 at 0.4307 0.5433 0.5954
O ×8 at 0.5496 0.9279 0.9166
O ×8 at 0.6251 0.5728 0.6999
O ×8 at 0.2901 0.8052 0.3683
O ×8 at 0.6478 0.9194 0.7116
O ×8 at 0.2029 0.7525 0.0602
Volume 275.5 Å³ per formula unit, formation energy -47.07 eV per formula unit